## Relaxed crystal structures (calculated, ±0.05 eV/atom)

Tl2Ba2O5
Space group Pnma (No. 62), 36 atoms in the conventional cell
Cell: a = 6.015 Å, b = 17.143 Å, c = 6.248 Å
Ba ×8 at 0.4953 0.8898 0.4840; neighbours 8 O at 2.63–3.30 Å
Tl ×4 at 0.0000 0.0000 0.5000; neighbours 6 O at 2.06–2.42 Å
Tl ×4 at 0.9732 0.7500 0.5546; neighbours 4 O at 2.09–2.22 Å
O ×4 at 0.3896 0.2500 0.3812; neighbours 2 Tl at 2.20–2.22 Å, 2 Ba at 2.63 Å
O ×8 at 0.0358 0.6384 0.4341; neighbours 2 Tl at 2.09–2.42 Å, 3 Ba at 2.67–3.30 Å
O ×8 at 0.2412 0.4879 0.2684; neighbours 2 Tl at 2.06–2.30 Å, 4 Ba at 2.78–3.01 Å
Volume 161.1 Å³ per formula unit, formation energy -1.857 eV/atom

Co4H
Space group P-3m1 (No. 164), 5 atoms in the conventional cell
Cell: a = 2.522 Å, c = 8.142 Å
Co ×2 at 0.3333 0.6667 0.3662; neighbours 3 H at 1.82 Å, 9 Co at 2.46–2.52 Å
Co ×2 at 0.3333 0.6667 0.8771; neighbours 12 Co at 2.46–2.52 Å
H ×1 at 0.0000 0.0000 0.5000; neighbours 6 Co at 1.82 Å
Volume 44.9 Å³ per formula unit, formation energy 0.024 eV/atom

Li4Mn3O7
Space group P-1 (No. 2), 28 atoms in the conventional cell
Cell: a = 4.966 Å, b = 6.366 Å, c = 7.850 Å, α = 85.81 °, β = 81.88 °, γ = 82.92 °
Li ×2 at 0.6701 0.7208 0.2022; neighbours 6 O at 1.99–2.30 Å
Li ×2 at 0.0997 0.8523 0.3272; neighbours 5 O at 2.06–2.09 Å
Li ×1 at 0.5000 0.0000 0.5000; neighbours 6 O at 2.05–2.19 Å
Li ×2 at 0.2131 0.5713 0.0664; neighbours 6 O at 1.99–2.17 Å
Li ×1 at 0.0000 0.0000 0.0000; neighbours 6 O at 2.02–2.16 Å
Mn ×2 at 0.5615 0.8566 0.8693; neighbours 6 O at 1.84–1.99 Å, 2 Mn at 2.80–2.82 Å
Mn ×2 at 0.2928 0.4273 0.4257; neighbours 6 O at 1.91–2.24 Å, 1 Mn at 2.79 Å
Mn ×2 at 0.1285 0.7196 0.7262; neighbours 6 O at 1.88–2.30 Å, 1 Mn at 2.82 Å
O ×2 at 0.8627 0.7227 0.9623; neighbours 2 Mn at 1.84–2.12 Å, 4 Li at 1.99–2.12 Å
O ×2 at 0.6003 0.3038 0.5355; neighbours 3 Mn at 1.91–2.30 Å, 3 Li at 2.07–2.30 Å
O ×2 at 0.3503 0.8706 0.0906; neighbours 2 Mn at 1.90 Å, 4 Li at 2.02–2.13 Å
O ×2 at 0.7479 0.0182 0.2470; neighbours 2 Mn at 1.88–1.95 Å, 4 Li at 2.04–2.19 Å
O ×2 at 0.4432 0.5946 0.8264; neighbours 3 Mn at 1.90–2.22 Å, 3 Li at 2.07–2.19 Å
O ×2 at 0.2079 0.1522 0.3602; neighbours 3 Mn at 1.95–1.99 Å, 2 Li at 2.05–2.09 Å
O ×2 at 0.0186 0.4459 0.6780; neighbours 3 Mn at 1.91–2.24 Å, 3 Li at 2.06–2.17 Å
Volume 121.7 Å³ per formula unit, formation energy -2.182 eV/atom

Li3BiO3
Space group P-1 (No. 2), 56 atoms in the conventional cell
Cell: a = 8.954 Å, b = 9.192 Å, c = 9.644 Å, α = 65.73 °, β = 72.52 °, γ = 88.93 °
Li ×2 at 0.3483 0.8916 0.3444; neighbours 4 O at 1.87–2.04 Å
Li ×2 at 0.5229 0.7232 0.9464; neighbours 4 O at 1.92–2.06 Å
Li ×2 at 0.6843 0.8538 0.5944; neighbours 4 O at 1.96–2.08 Å
Li ×2 at 0.9000 0.0873 0.4967; neighbours 4 O at 1.89–1.95 Å
Li ×2 at 0.6773 0.4694 0.1594; neighbours 4 O at 1.87–2.06 Å
Li ×2 at 0.4749 0.7208 0.5545; neighbours 5 O at 1.95–2.33 Å
Li ×2 at 0.8436 0.3831 0.3588; neighbours 4 O at 1.95–2.15 Å
Li ×2 at 0.5018 0.8721 0.1104; neighbours 4 O at 1.93–2.03 Å
Li ×2 at 0.0805 0.4860 0.0856; neighbours 4 O at 1.91–2.04 Å
Li ×2 at 0.4203 0.5758 0.3756; neighbours 5 O at 2.04–2.24 Å
Li ×2 at 0.9209 0.6722 0.5637; neighbours 4 O at 1.90–2.12 Å
Li ×2 at 0.3360 0.4389 0.2119; neighbours 4 O at 1.94–2.29 Å
Bi ×2 at 0.8400 0.2591 0.7980; neighbours 3 O at 2.05–2.07 Å
Bi ×2 at 0.7217 0.1450 0.2271; neighbours 3 O at 2.03–2.09 Å
Bi ×2 at 0.2521 0.2884 0.6946; neighbours 3 O at 2.04 Å
Bi ×2 at 0.8421 0.8439 0.8602; neighbours 3 O at 2.03–2.10 Å
O ×2 at 0.6979 0.0845 0.4609; neighbours 4 Li at 1.90–2.33 Å, 1 Bi at 2.03 Å
O ×2 at 0.9565 0.4812 0.7242; neighbours 3 Li at 1.90–1.95 Å, 1 Bi at 2.05 Å
O ×2 at 0.4709 0.7271 0.7640; neighbours 5 Li at 1.94–2.29 Å, 1 Bi at 2.07 Å
O ×2 at 0.8854 0.8644 0.6331; neighbours 4 Li at 1.89–2.12 Å, 1 Bi at 2.03 Å
O ×2 at 0.1398 0.7532 0.4163; neighbours 4 Li at 1.95–2.06 Å, 1 Bi at 2.07 Å
O ×2 at 0.8759 0.3526 0.1423; neighbours 4 Li at 2.00–2.15 Å, 1 Bi at 2.09 Å
O ×2 at 0.4661 0.2042 0.6828; neighbours 4 Li at 1.87–2.06 Å, 1 Bi at 2.04 Å
O ×2 at 0.2807 0.3782 0.0525; neighbours 4 Li at 1.87–2.04 Å, 1 Bi at 2.05 Å
O ×2 at 0.3700 0.0519 0.1174; neighbours 4 Li at 1.97–2.06 Å, 1 Bi at 2.10 Å
O ×2 at 0.6491 0.4863 0.3629; neighbours 5 Li at 1.95–2.23 Å, 1 Bi at 2.05 Å
O ×2 at 0.3806 0.6645 0.1603; neighbours 4 Li at 1.92–2.04 Å, 1 Bi at 2.06 Å
O ×2 at 0.7116 0.6660 0.5400; neighbours 5 Li at 1.96–2.24 Å, 1 Bi at 2.05 Å
Volume 85.6 Å³ per formula unit, formation energy -1.814 eV/atom

Ba2MgNbVO6
Space group Immm (No. 71), 22 atoms in the conventional cell
Cell: a = 5.808 Å, b = 5.832 Å, c = 9.092 Å
Ba ×4 at 0.5000 0.0000 0.6913; neighbours 12 O at 2.77–3.43 Å
Mg ×2 at 0.0000 0.5000 0.5000; neighbours 4 O at 1.97 Å
Nb ×2 at 0.5000 0.5000 0.0000; neighbours 6 O at 2.04–2.07 Å
V ×2 at 0.0000 0.0000 0.0000; neighbours 6 O at 2.05–2.50 Å
O ×8 at 0.2598 0.2374 0.0000; neighbours 1 Mg at 1.97 Å, 1 V at 2.05 Å, 1 Nb at 2.07 Å, 4 Ba at 2.77–3.43 Å
O ×4 at 0.5000 0.5000 0.7753; neighbours 1 Nb at 2.04 Å, 1 V at 2.50 Å, 4 Ba at 2.92–3.01 Å
Volume 154.0 Å³ per formula unit, formation energy -2.567 eV/atom

Cs2Re2S5
Space group R-3c (No. 167), 162 atoms in the conventional cell
Cell: a = 13.766 Å, c = 28.001 Å
Cs ×36 at 0.8220 0.0322 0.3215; neighbours 9 S at 3.36–4.25 Å
Re ×36 at 0.5521 0.2294 0.3713; neighbours 5 S at 2.40–2.46 Å, 4 Re at 2.61 Å
S ×12 at 0.0000 0.0000 0.3956; neighbours 3 Re at 2.40 Å, 3 Cs at 3.41 Å
S ×36 at 0.9801 0.1914 0.5351; neighbours 3 Re at 2.41 Å, 3 Cs at 3.47–4.06 Å
S ×36 at 0.7494 0.9858 0.5958; neighbours 1 S at 2.09 Å, 1 Re at 2.46 Å, 4 Cs at 3.44–4.25 Å
S ×6 at 0.0000 0.0000 0.7500; neighbours 6 Cs at 3.36 Å
Volume 255.3 Å³ per formula unit, formation energy -0.907 eV/atom

Li11Nb12O36
Space group P1 (No. 1), 59 atoms in the conventional cell
Cell: a = 5.145 Å, b = 5.469 Å, c = 25.361 Å, α = 93.46 °, β = 90.02 °, γ = 117.92 °
Li ×1 at 0.3902 0.7693 0.9520; neighbours 6 O at 2.03–2.27 Å
Li ×1 at 0.7235 0.4348 0.7852; neighbours 6 O at 2.03–2.27 Å
Li ×1 at 0.0522 0.1016 0.8684; neighbours 6 O at 2.02–2.27 Å
Li ×1 at 0.0573 0.1008 0.6189; neighbours 6 O at 2.03–2.27 Å
Li ×1 at 0.3854 0.7677 0.7019; neighbours 6 O at 2.02–2.27 Å
Li ×1 at 0.3862 0.7661 0.4524; neighbours 6 O at 2.03–2.26 Å
Li ×1 at 0.7180 0.4345 0.5351; neighbours 6 O at 2.02–2.27 Å
Li ×1 at 0.0495 0.1074 0.3702; neighbours 6 O at 2.03–2.25 Å
Li ×1 at 0.0551 0.1038 0.1193; neighbours 6 O at 2.01–2.27 Å
Li ×1 at 0.3580 0.7502 0.2014; neighbours 6 O at 1.98–2.39 Å
Li ×1 at 0.7201 0.4364 0.0344; neighbours 6 O at 2.02–2.26 Å
Nb ×1 at 0.0132 0.0214 0.9980; neighbours 6 O at 1.86–2.16 Å
Nb ×1 at 0.3456 0.6865 0.8315; neighbours 6 O at 1.86–2.15 Å
Nb ×1 at 0.6825 0.3539 0.9148; neighbours 6 O at 1.86–2.15 Å
Nb ×1 at 0.6786 0.3523 0.6650; neighbours 6 O at 1.86–2.15 Å
Nb ×1 at 0.0157 0.0195 0.7483; neighbours 6 O at 1.86–2.15 Å
Nb ×1 at 0.0071 0.0183 0.4989; neighbours 6 O at 1.85–2.16 Å
Nb ×1 at 0.3481 0.6852 0.5818; neighbours 6 O at 1.86–2.15 Å
Nb ×1 at 0.3232 0.6866 0.3333; neighbours 6 O at 1.83–2.15 Å
Nb ×1 at 0.6675 0.3516 0.4143; neighbours 6 O at 1.80–2.19 Å
Nb ×1 at 0.6802 0.3556 0.1637; neighbours 6 O at 1.84–2.16 Å
Nb ×1 at 0.9501 0.9916 0.2508; neighbours 6 O at 1.82–2.13 Å
Nb ×1 at 0.3487 0.6871 0.0817; neighbours 6 O at 1.86–2.15 Å
O ×1 at 0.6135 0.9686 0.8794; neighbours 2 Nb at 1.88–2.11 Å, 2 Li at 2.05–2.23 Å
O ×1 at 0.7686 0.1732 0.9809; neighbours 2 Nb at 1.87–2.14 Å, 2 Li at 2.02–2.23 Å
O ×1 at 0.2413 0.0909 0.9385; neighbours 2 Nb at 1.86–2.15 Å, 2 Li at 2.04–2.27 Å
O ×1 at 0.0777 0.5072 0.8979; neighbours 2 Nb at 1.86–2.15 Å, 2 Li at 2.03–2.24 Å
O ×1 at 0.5224 0.4236 0.8553; neighbours 2 Nb at 1.86–2.14 Å, 2 Li at 2.05–2.27 Å
O ×1 at 0.9466 0.6343 0.7131; neighbours 2 Nb at 1.88–2.11 Å, 2 Li at 2.05–2.22 Å
O ×1 at 0.6956 0.6358 0.9628; neighbours 2 Nb at 1.88–2.11 Å, 2 Li at 2.04–2.21 Å
O ×1 at 0.1020 0.8394 0.8146; neighbours 2 Nb at 1.87–2.15 Å, 2 Li at 2.02–2.24 Å
O ×1 at 0.5745 0.7569 0.7720; neighbours 2 Nb at 1.86–2.15 Å, 2 Li at 2.04–2.27 Å
O ×1 at 0.4109 0.1727 0.7314; neighbours 2 Nb at 1.86–2.15 Å, 2 Li at 2.03–2.24 Å
O ×1 at 0.8559 0.0895 0.6888; neighbours 2 Nb at 1.86–2.14 Å, 2 Li at 2.04–2.27 Å
O ×1 at 0.2792 0.3004 0.5466; neighbours 2 Nb at 1.89–2.10 Å, 2 Li at 2.05–2.22 Å
O ×1 at 0.0286 0.3016 0.7963; neighbours 2 Nb at 1.88–2.11 Å, 2 Li at 2.04–2.22 Å
O ×1 at 0.4352 0.5053 0.6482; neighbours 2 Nb at 1.86–2.15 Å, 2 Li at 2.02–2.24 Å
O ×1 at 0.9078 0.4234 0.6055; neighbours 2 Nb at 1.86–2.15 Å, 2 Li at 2.05–2.27 Å
O ×1 at 0.7449 0.8395 0.5651; neighbours 2 Nb at 1.87–2.13 Å, 2 Li at 2.03–2.24 Å
O ×1 at 0.1903 0.7558 0.5223; neighbours 2 Nb at 1.86–2.16 Å, 2 Li at 2.03–2.27 Å
O ×1 at 0.6099 0.9702 0.3786; neighbours 2 Nb at 1.88–2.11 Å, 2 Li at 2.04–2.26 Å
O ×1 at 0.3619 0.9675 0.6299; neighbours 2 Nb at 1.88–2.11 Å, 2 Li at 2.04–2.22 Å
O ×1 at 0.7700 0.1734 0.4814; neighbours 2 Nb at 1.85–2.19 Å, 2 Li at 2.02–2.25 Å
O ×1 at 0.2394 0.0869 0.4391; neighbours 2 Nb at 1.88–2.11 Å, 2 Li at 2.03–2.25 Å
O ×1 at 0.0707 0.5084 0.3963; neighbours 2 Nb at 1.90–2.05 Å, 2 Li at 2.06–2.21 Å
O ×1 at 0.5100 0.4320 0.3586; neighbours 2 Nb at 1.80–2.15 Å, 1 Li at 2.23 Å
O ×1 at 0.9359 0.6330 0.2114; neighbours 2 Nb at 1.84–2.12 Å, 1 Li at 1.98 Å
O ×1 at 0.6938 0.6350 0.4640; neighbours 2 Nb at 1.89–2.09 Å, 2 Li at 2.05–2.20 Å
O ×1 at 0.1034 0.8536 0.3148; neighbours 2 Nb at 1.83–2.13 Å, 1 Li at 2.03 Å
O ×1 at 0.5510 0.7591 0.2700; neighbours 2 Nb at 1.92 Å, 1 Li at 1.99 Å
O ×1 at 0.3789 0.1343 0.2237; neighbours 1 Li at 2.10 Å, 2 Nb at 2.10–2.16 Å
O ×1 at 0.8525 0.0913 0.1877; neighbours 2 Nb at 1.87–2.13 Å, 2 Li at 2.01–2.39 Å
O ×1 at 0.2820 0.3061 0.0454; neighbours 2 Nb at 1.88–2.10 Å, 2 Li at 2.05–2.27 Å
O ×1 at 0.0457 0.3004 0.2946; neighbours 2 Nb at 1.82–2.09 Å, 1 Li at 2.25 Å
O ×1 at 0.4301 0.5058 0.1469; neighbours 2 Nb at 1.88–2.12 Å, 2 Li at 2.02–2.21 Å
O ×1 at 0.9050 0.4225 0.1037; neighbours 2 Nb at 1.86–2.15 Å, 2 Li at 2.02–2.27 Å
O ×1 at 0.7430 0.8446 0.0645; neighbours 2 Nb at 1.86–2.16 Å, 2 Li at 2.04–2.26 Å
O ×1 at 0.1885 0.7597 0.0222; neighbours 2 Nb at 1.87–2.13 Å, 2 Li at 2.05–2.26 Å
O ×1 at 0.3532 0.9674 0.1303; neighbours 2 Nb at 1.90–2.12 Å, 2 Li at 2.02–2.22 Å
Volume 629.1 Å³ per formula unit, formation energy -2.735 eV/atom

Ag2FeSn3S8
Space group R-3m (No. 166), 42 atoms in the conventional cell
Cell: a = 7.464 Å, c = 17.750 Å
Fe ×3 at 0.6667 0.3333 0.3333; neighbours 6 S at 2.34 Å
Ag ×6 at 0.0000 0.0000 0.6094; neighbours 4 S at 2.48–2.55 Å
Sn ×9 at 0.0000 0.5000 0.5000; neighbours 6 S at 2.55–2.59 Å
S ×18 at 0.3786 0.1893 0.4127; neighbours 1 Fe at 2.34 Å, 1 Ag at 2.48 Å, 2 Sn at 2.55 Å
S ×6 at 0.0000 0.0000 0.2472; neighbours 1 Ag at 2.55 Å, 3 Sn at 2.59 Å
Volume 285.5 Å³ per formula unit, formation energy -0.462 eV/atom